Relaxed crystal structure (calculated, ±0.7 kcal/mol per atom)

### ZnTiAsO5
Space group P2_12_12_1 (No. 19), 32 atoms in the conventional cell
Cell: a = 6.162 Å, b = 8.116 Å, c = 8.313 Å
Ti ×4 at 0.2693 0.2503 0.0086
Zn ×4 at 0.1184 0.3449 0.6788
As ×4 at 0.4890 0.5836 0.8183
O ×4 at 0.5146 0.3929 0.8968
O ×4 at 0.4404 0.7190 0.9644
O ×4 at 0.7193 0.6353 0.7233
O ×4 at 0.2801 0.5681 0.6861
O ×4 at 0.0092 0.3490 0.8937
Volume 103.9 Å³ per formula unit, formation energy -384 kcal/mol